# Crystal structure (calculated, ±3 kJ/mol per atom)

### LuAlO3
Space group Pnma (No. 62), 20 atoms in the conventional cell
Cell: a = 5.318 Å, b = 7.269 Å, c = 5.080 Å
Lu ×4 at 0.9361 0.2500 0.5156; neighbours 9 O at 2.19–2.99 Å
Al ×4 at 0.5000 0.5000 0.5000; neighbours 6 O at 1.89–1.92 Å
O ×4 at 0.4714 0.7500 0.5958; neighbours 2 Al at 1.89 Å, 3 Lu at 2.19–2.99 Å
O ×8 at 0.2003 0.0497 0.6985; neighbours 2 Al at 1.90–1.92 Å, 3 Lu at 2.23–2.54 Å
Volume 49.1 Å³ per formula unit, formation energy -1817 kJ/mol